## Relaxed crystal structures (calculated, ±0.07 eV/atom)

V3W2O12
Space group Pbcn (No. 60), 68 atoms in the conventional cell
Cell: a = 12.763 Å, b = 9.138 Å, c = 9.185 Å
V ×4; neighbours 4 O at 1.73 Å
V ×8; neighbours 4 O at 1.71–1.76 Å
W ×8; neighbours 6 O at 1.88–1.97 Å
O ×8; neighbours 1 V at 1.73 Å, 1 W at 1.94 Å
O ×8; neighbours 1 V at 1.74 Å, 1 W at 1.91 Å
O ×8; neighbours 1 V at 1.74 Å, 1 W at 1.90 Å
O ×8; neighbours 1 V at 1.73 Å, 1 W at 1.94 Å
O ×8; neighbours 1 V at 1.71 Å, 1 W at 1.97 Å
O ×8; neighbours 1 V at 1.76 Å, 1 W at 1.88 Å
Volume 267.8 Å³ per formula unit, formation energy -2.225 eV/atom

---

KDyO2
Space group R-3m (No. 166), 12 atoms in the conventional cell
Cell: a = 3.458 Å, c = 18.470 Å
K ×3; neighbours 6 O at 2.78 Å
Dy ×3; neighbours 6 O at 2.30 Å
O ×6; neighbours 3 Dy at 2.30 Å, 3 K at 2.78 Å
Volume 63.7 Å³ per formula unit, formation energy -3.053 eV/atom

---

AgV2N3
Space group P3_121 (No. 152), 18 atoms in the conventional cell
Cell: a = 2.930 Å, c = 25.851 Å
V ×6; neighbours 6 N at 1.81–2.28 Å, 1 V at 2.74 Å
Ag ×3; neighbours 2 N at 2.10 Å
N ×3; neighbours 6 V at 2.01–2.28 Å
N ×6; neighbours 3 V at 1.81–2.04 Å, 1 Ag at 2.10 Å
Volume 64.1 Å³ per formula unit, formation energy -0.428 eV/atom

---

AuSO4
Space group Pbca (No. 61), 48 atoms in the conventional cell
Cell: a = 8.205 Å, b = 9.960 Å, c = 8.488 Å
Au ×8; neighbours 3 O at 1.99–2.11 Å, 1 Au at 2.48 Å
S ×8; neighbours 4 O at 1.42–1.52 Å
O ×8; neighbours 1 S at 1.48 Å, 1 Au at 2.11 Å
O ×8; neighbours 1 S at 1.51 Å, 1 Au at 1.99 Å
O ×8; neighbours 1 S at 1.42 Å
O ×8; neighbours 1 S at 1.52 Å, 1 Au at 1.99 Å
Volume 86.7 Å³ per formula unit, formation energy -0.936 eV/atom

---

Ac3Nb
Space group I4/mmm (No. 139), 8 atoms in the conventional cell
Cell: a = 5.182 Å, c = 10.228 Å
Ac ×4; neighbours 14 Ac at 3.64–5.18 Å, 4 Nb at 3.64 Å
Ac ×2; neighbours 12 Ac at 3.64–5.18 Å, 4 Nb at 3.66 Å
Nb ×2; neighbours 12 Ac at 3.64–3.66 Å
Volume 137.3 Å³ per formula unit, formation energy 0.557 eV/atom

---

YCoGe
Space group Pnma (No. 62), 12 atoms in the conventional cell
Cell: a = 6.864 Å, b = 4.191 Å, c = 7.277 Å
Y ×4; neighbours 6 Co at 2.90–3.34 Å, 6 Ge at 2.94–3.25 Å, 6 Y at 3.52–4.19 Å
Co ×4; neighbours 4 Ge at 2.45–2.61 Å, 6 Y at 2.90–3.34 Å, 2 Co at 3.12 Å
Ge ×4; neighbours 4 Co at 2.45–2.61 Å, 6 Y at 2.94–3.25 Å
Volume 52.3 Å³ per formula unit, formation energy -0.761 eV/atom


## Relaxed crystal structures (±0.05 eV per atom)

Ag2Hg7P8I6
Space group C2/m (No. 12), 46 atoms in the conventional cell
Cell: a = 13.142 Å, b = 11.011 Å, c = 8.291 Å, β = 102.18 °
Ag ×4 at 0.2500 0.7500 0.5000; neighbours 2 P at 2.67 Å, 4 I at 2.97–3.06 Å
Hg ×8 at 0.9523 0.3177 0.2352; neighbours 2 P at 2.43 Å, 4 I at 3.25–3.64 Å
Hg ×4 at 0.7722 0.5000 0.8688; neighbours 2 P at 2.43 Å, 3 I at 3.17–3.44 Å
Hg ×2 at 0.0000 0.0000 0.0000; neighbours 2 P at 2.58 Å, 4 I at 3.11 Å
P ×8 at 0.9205 0.1571 0.4209; neighbours 2 P at 2.21 Å, 1 Hg at 2.44 Å, 1 Ag at 2.67 Å
P ×4 at 0.0625 0.5000 0.9330; neighbours 1 P at 2.17 Å, 3 Hg at 2.43 Å
P ×4 at 0.4144 0.5000 0.2530; neighbours 2 P at 2.21 Å, 2 Hg at 2.45–2.58 Å
I ×8 at 0.8396 0.8005 0.8531; neighbours 1 Ag at 2.97 Å, 4 Hg at 3.11–3.46 Å
I ×4 at 0.8537 0.5000 0.5352; neighbours 2 Ag at 3.06 Å, 5 Hg at 3.17–3.64 Å
Volume 586.4 Å³ per formula unit, formation energy -4.55 eV per formula unit

BaSbF5
Space group Pbcm (No. 57), 28 atoms in the conventional cell
Cell: a = 4.661 Å, b = 9.237 Å, c = 11.123 Å
Ba ×4 at 0.0360 0.7500 0.5000; neighbours 10 F at 2.64–2.84 Å
Sb ×4 at 0.5892 0.4527 0.7500; neighbours 5 F at 1.97–2.08 Å
F ×8 at 0.1201 0.4857 0.3827; neighbours 1 Sb at 2.08 Å, 2 Ba at 2.64–2.80 Å
F ×4 at 0.1252 0.7051 0.2500; neighbours 1 Sb at 1.97 Å, 2 Ba at 2.84 Å
F ×8 at 0.4498 0.1855 0.1144; neighbours 1 Sb at 2.08 Å, 2 Ba at 2.66–2.78 Å
Volume 119.7 Å³ per formula unit, formation energy -22.61 eV per formula unit

Ru6BC17O17
Space group P2_12_12_1 (No. 19), 164 atoms in the conventional cell
Cell: a = 11.767 Å, b = 12.652 Å, c = 16.866 Å
B ×4 at 0.5549 0.4820 0.5034; neighbours 6 Ru at 2.07–2.17 Å
Ru ×4 at 0.5716 0.5313 0.3866; neighbours 3 C at 1.91–1.93 Å, 1 B at 2.07 Å, 4 Ru at 2.90–3.05 Å
Ru ×4 at 0.7273 0.5103 0.5236; neighbours 3 C at 1.90–1.95 Å, 1 B at 2.09 Å, 4 Ru at 2.79–3.47 Å
Ru ×4 at 0.5294 0.4272 0.6176; neighbours 3 C at 1.90–1.93 Å, 1 B at 2.07 Å, 4 Ru at 2.92–3.01 Å
Ru ×4 at 0.3731 0.4999 0.4943; neighbours 4 C at 1.90–2.24 Å, 1 B at 2.16 Å, 4 Ru at 2.82–2.98 Å
Ru ×4 at 0.5411 0.6440 0.5450; neighbours 4 C at 1.89–2.19 Å, 1 B at 2.17 Å, 4 Ru at 2.79–3.05 Å
Ru ×4 at 0.5242 0.3298 0.4609; neighbours 3 C at 1.92–1.94 Å, 1 B at 2.09 Å, 4 Ru at 2.85–3.47 Å
C ×4 at 0.6870 0.4719 0.3206; neighbours 1 O at 1.14 Å, 1 Ru at 1.91 Å
C ×4 at 0.4571 0.5017 0.3098; neighbours 1 O at 1.14 Å, 1 Ru at 1.91 Å
C ×4 at 0.5970 0.6720 0.3458; neighbours 1 O at 1.14 Å, 1 Ru at 1.93 Å
C ×4 at 0.8356 0.5487 0.4451; neighbours 1 O at 1.14 Å, 1 Ru at 1.90 Å
C ×4 at 0.8410 0.4652 0.5983; neighbours 1 O at 1.14 Å, 1 Ru at 1.92 Å
C ×4 at 0.7236 0.6506 0.5714; neighbours 1 O at 1.17 Å, 2 Ru at 1.95–2.19 Å
C ×4 at 0.6469 0.3530 0.6726; neighbours 1 O at 1.14 Å, 1 Ru at 1.91 Å
C ×4 at 0.4914 0.5061 0.7115; neighbours 1 O at 1.14 Å, 1 Ru at 1.93 Å
C ×4 at 0.4166 0.3226 0.6377; neighbours 1 O at 1.14 Å, 1 Ru at 1.90 Å
C ×4 at 0.2537 0.4647 0.5652; neighbours 1 O at 1.14 Å, 1 Ru at 1.90 Å
C ×4 at 0.3625 0.6499 0.5417; neighbours 1 O at 1.16 Å, 2 Ru at 2.06–2.10 Å
C ×4 at 0.2658 0.5405 0.4144; neighbours 1 O at 1.14 Å, 1 Ru at 1.92 Å
C ×4 at 0.5467 0.7773 0.4945; neighbours 1 O at 1.14 Å, 1 Ru at 1.89 Å
C ×4 at 0.5291 0.7165 0.6427; neighbours 1 O at 1.14 Å, 1 Ru at 1.89 Å
C ×4 at 0.5487 0.2711 0.3572; neighbours 1 O at 1.14 Å, 1 Ru at 1.92 Å
C ×4 at 0.5306 0.1954 0.5140; neighbours 1 O at 1.14 Å, 1 Ru at 1.92 Å
C ×4 at 0.3595 0.3315 0.4540; neighbours 1 O at 1.17 Å, 2 Ru at 1.94–2.24 Å
O ×4 at 0.7519 0.4384 0.2770; neighbours 1 C at 1.14 Å
O ×4 at 0.3921 0.4800 0.2623; neighbours 1 C at 1.14 Å
O ×4 at 0.6114 0.7535 0.3193; neighbours 1 C at 1.14 Å
O ×4 at 0.8998 0.5744 0.3980; neighbours 1 C at 1.14 Å
O ×4 at 0.9095 0.4419 0.6429; neighbours 1 C at 1.14 Å
O ×4 at 0.7804 0.7137 0.6027; neighbours 1 C at 1.17 Å
O ×4 at 0.7106 0.3080 0.7109; neighbours 1 C at 1.14 Å
O ×4 at 0.4676 0.5502 0.7681; neighbours 1 C at 1.14 Å
O ×4 at 0.3494 0.2591 0.6487; neighbours 1 C at 1.14 Å
O ×4 at 0.1802 0.4452 0.6067; neighbours 1 C at 1.14 Å
O ×4 at 0.2932 0.7095 0.5625; neighbours 1 C at 1.16 Å
O ×4 at 0.1980 0.5657 0.3700; neighbours 1 C at 1.14 Å
O ×4 at 0.5475 0.8594 0.4664; neighbours 1 C at 1.14 Å
O ×4 at 0.5217 0.7628 0.7004; neighbours 1 C at 1.14 Å
O ×4 at 0.5677 0.2364 0.2962; neighbours 1 C at 1.14 Å
O ×4 at 0.5343 0.1150 0.5446; neighbours 1 C at 1.14 Å
O ×4 at 0.2788 0.2803 0.4414; neighbours 1 C at 1.17 Å
Volume 627.7 Å³ per formula unit, formation energy -26.75 eV per formula unit

InMo6S8
Space group R-3 (No. 148), 45 atoms in the conventional cell
Cell: a = 9.243 Å, c = 10.900 Å
In ×3 at 0.3333 0.6667 0.6667; neighbours 8 S at 2.53–3.05 Å
Mo ×18 at 0.9811 0.8229 0.6020; neighbours 5 S at 2.39–2.53 Å, 4 Mo at 2.70–2.71 Å
S ×6 at 0.0000 0.0000 0.7681; neighbours 3 Mo at 2.39 Å, 1 In at 2.53 Å
S ×18 at 0.0453 0.3277 0.5873; neighbours 4 Mo at 2.42–2.53 Å, 1 In at 3.05 Å
Volume 268.8 Å³ per formula unit, formation energy -10.98 eV per formula unit

Zr6Rh7Al16
Space group Fm-3m (No. 225), 116 atoms in the conventional cell
Cell: a = 12.237 Å
Zr ×24 at 0.5000 0.0000 0.1894; neighbours 8 Al at 2.83–3.12 Å, 5 Rh at 3.15–3.80 Å, 4 Zr at 3.28 Å
Al ×32 at 0.1197 0.6197 0.3803; neighbours 4 Rh at 2.54–2.69 Å, 6 Al at 2.77–2.93 Å, 3 Zr at 3.12 Å
Al ×32 at 0.3373 0.8373 0.1627; neighbours 3 Rh at 2.50 Å, 6 Al at 2.77–3.02 Å, 3 Zr at 2.83 Å
Rh ×4 at 0.5000 0.5000 0.0000; neighbours 8 Al at 2.54 Å, 6 Zr at 3.80 Å
Rh ×24 at 0.7500 0.7500 0.0000; neighbours 8 Al at 2.50–2.69 Å, 4 Zr at 3.15 Å
Volume 458.1 Å³ per formula unit, formation energy -24.91 eV per formula unit

Sr2EuNbO6
Space group Pn-3 (No. 201), 40 atoms in the conventional cell, origin choice 2
Cell: a = 8.320 Å
Sr ×2 at 0.2500 0.2500 0.2500; neighbours 12 O at 2.94 Å
Sr ×6 at 0.7500 0.7500 0.2500; neighbours 12 O at 2.51–3.38 Å
Eu ×4 at 0.5000 0.5000 0.5000; neighbours 6 O at 2.27 Å
Nb ×4 at 0.0000 0.0000 0.0000; neighbours 6 O at 1.99 Å
O ×24 at 0.9662 0.0408 0.2329; neighbours 1 Nb at 1.99 Å, 1 Eu at 2.27 Å, 4 Sr at 2.51–3.38 Å
Volume 144.0 Å³ per formula unit, formation energy -32.52 eV per formula unit